Relaxed crystal structures (computed, from a machine-learned potential, ±0.05 eV/atom)

### CaAgSn
Space group P-6m2 (No. 187), 9 atoms in the conventional cell
Cell: a = 4.772 Å, c = 10.901 Å
Ca ×2 at 0.6667 0.3333 0.3316; neighbours 6 Ag at 3.16–3.31 Å, 6 Sn at 3.31–3.43 Å, 2 Ca at 3.61–3.67 Å
Ca ×1 at 0.6667 0.3333 0.0000; neighbours 6 Sn at 3.18 Å, 6 Ag at 3.44 Å, 2 Ca at 3.61 Å
Ag ×1 at 0.3333 0.6667 0.5000; neighbours 3 Sn at 2.76 Å, 6 Ca at 3.31 Å
Ag ×2 at 0.0000 0.0000 0.1893; neighbours 4 Sn at 2.80–3.39 Å, 6 Ca at 3.16–3.44 Å
Sn ×2 at 0.3333 0.6667 0.1448; neighbours 3 Ag at 2.80 Å, 1 Sn at 3.16 Å, 6 Ca at 3.18–3.43 Å
Sn ×1 at 0.0000 0.0000 0.5000; neighbours 5 Ag at 2.76–3.39 Å, 6 Ca at 3.31 Å
Volume 71.7 Å³ per formula unit, formation energy -0.539 eV/atom
Same arrangement of atoms: CaAgPb

### Sr3CaAg4
Space group Pm (No. 6), 24 atoms in the conventional cell
Cell: a = 6.259 Å, b = 4.712 Å, c = 24.324 Å, β = 90.14 °
Sr ×1 at 0.6353 0.0000 0.0576; neighbours 7 Ag at 3.30–3.36 Å, 8 Sr at 4.07–4.71 Å, 2 Ca at 4.10 Å
Sr ×1 at 0.8973 0.5000 0.2765; neighbours 7 Ag at 3.30–3.43 Å, 9 Sr at 4.07–4.71 Å, 1 Ca at 4.34 Å
Sr ×1 at 0.6027 0.5000 0.7716; neighbours 7 Ag at 3.30–3.43 Å, 9 Sr at 4.08–4.71 Å, 1 Ca at 4.34 Å
Sr ×1 at 0.1023 0.0000 0.7249; neighbours 7 Ag at 3.30–3.43 Å, 9 Sr at 4.08–4.71 Å, 1 Ca at 4.34 Å
Sr ×1 at 0.3944 0.0000 0.2293; neighbours 7 Ag at 3.32–3.39 Å, 10 Sr at 4.07–4.71 Å
Sr ×1 at 0.1317 0.5000 0.1054; neighbours 7 Ag at 3.32–3.40 Å, 9 Sr at 4.07–4.71 Å, 1 Ca at 4.31 Å
Sr ×1 at 0.3606 0.5000 0.6037; neighbours 7 Ag at 3.25–3.34 Å, 5 Ca at 4.07–4.13 Å, 5 Sr at 4.11–4.71 Å
Sr ×1 at 0.8634 0.0000 0.8926; neighbours 7 Ag at 3.27–3.34 Å, 4 Ca at 4.07 Å, 6 Sr at 4.11–4.71 Å
Sr ×1 at 0.6391 0.0000 0.3973; neighbours 7 Ag at 3.25–3.34 Å, 5 Ca at 4.07–4.13 Å, 5 Sr at 4.10–4.71 Å
Ca ×1 at 0.1387 0.5000 0.4438; neighbours 7 Ag at 3.20–3.36 Å, 2 Ca at 4.03 Å, 6 Sr at 4.07–4.34 Å
Ca ×1 at 0.3629 0.5000 0.9389; neighbours 7 Ag at 3.22–3.41 Å, 8 Sr at 4.07–4.34 Å
Ca ×1 at 0.8612 0.0000 0.5573; neighbours 7 Ag at 3.20–3.36 Å, 2 Ca at 4.03 Å, 6 Sr at 4.07–4.34 Å
Ag ×1 at 0.3870 0.5000 0.3270; neighbours 2 Ag at 2.88 Å, 1 Ca at 3.24 Å, 6 Sr at 3.30–3.43 Å
Ag ×1 at 0.1139 0.5000 0.8224; neighbours 2 Ag at 2.88 Å, 1 Ca at 3.23 Å, 6 Sr at 3.30–3.43 Å
Ag ×1 at 0.6128 0.0000 0.6740; neighbours 2 Ag at 2.87 Å, 1 Ca at 3.24 Å, 6 Sr at 3.30–3.43 Å
Ag ×1 at 0.8879 0.0000 0.1792; neighbours 2 Ag at 2.88 Å, 7 Sr at 3.32–3.39 Å
Ag ×1 at 0.6386 0.5000 0.1555; neighbours 2 Ag at 2.88 Å, 7 Sr at 3.32–3.40 Å
Ag ×1 at 0.8569 0.5000 0.6489; neighbours 2 Ag at 2.87 Å, 2 Ca at 3.24 Å, 5 Sr at 3.29–3.39 Å
Ag ×1 at 0.3586 0.0000 0.8477; neighbours 2 Ag at 2.88 Å, 2 Ca at 3.24 Å, 5 Sr at 3.29–3.39 Å
Ag ×1 at 0.1428 0.0000 0.3522; neighbours 2 Ag at 2.88 Å, 2 Ca at 3.24 Å, 5 Sr at 3.29–3.38 Å
Ag ×1 at 0.6340 0.5000 0.4905; neighbours 2 Ag at 2.93 Å, 4 Ca at 3.20–3.36 Å, 3 Sr at 3.25–3.27 Å
Ag ×1 at 0.8768 0.5000 0.9855; neighbours 2 Ag at 2.91 Å, 2 Ca at 3.25–3.41 Å, 5 Sr at 3.27–3.32 Å
Ag ×1 at 0.3660 0.0000 0.5106; neighbours 2 Ag at 2.93 Å, 4 Ca at 3.20–3.36 Å, 3 Sr at 3.25–3.27 Å
Ag ×1 at 0.1350 0.0000 0.0076; neighbours 2 Ag at 2.91 Å, 2 Ca at 3.22 Å, 5 Sr at 3.27–3.36 Å
Volume 239.1 Å³ per formula unit, formation energy -0.242 eV/atom

### SrCa3Ag4
Space group Pmm2 (No. 25), 8 atoms in the conventional cell
Cell: a = 4.153 Å, b = 4.643 Å, c = 11.495 Å
Sr ×1 at 0.0000 0.5000 0.3556; neighbours 7 Ag at 3.24–3.33 Å, 6 Ca at 4.03–4.07 Å, 4 Sr at 4.15–4.64 Å
Ca ×1 at 0.5000 0.5000 0.8583; neighbours 7 Ag at 3.18–3.20 Å, 8 Ca at 3.92–4.15 Å
Ca ×1 at 0.5000 0.0000 0.1336; neighbours 7 Ag at 3.19–3.45 Å, 4 Ca at 3.92–4.15 Å, 4 Sr at 4.03 Å
Ca ×1 at 0.0000 0.0000 0.6466; neighbours 7 Ag at 3.18–3.21 Å, 6 Ca at 3.95–4.15 Å, 2 Sr at 4.07 Å
Ag ×1 at 0.0000 0.5000 0.0674; neighbours 2 Ag at 2.85 Å, 6 Ca at 3.18–3.21 Å, 1 Sr at 3.31 Å
Ag ×1 at 0.5000 0.5000 0.5816; neighbours 2 Ag at 2.88 Å, 5 Ca at 3.18–3.20 Å, 2 Sr at 3.33 Å
Ag ×1 at 0.5000 0.0000 0.4337; neighbours 2 Ag at 2.88 Å, 3 Ca at 3.21–3.45 Å, 4 Sr at 3.24 Å
Ag ×1 at 0.0000 0.0000 0.9232; neighbours 2 Ag at 2.85 Å, 7 Ca at 3.18–3.20 Å
Volume 221.6 Å³ per formula unit, formation energy -0.243 eV/atom

### SrCaAg2
Space group Fm-3m (No. 225), 16 atoms in the conventional cell
Cell: a = 7.589 Å
Sr ×4 at 0.0000 0.0000 0.5000; neighbours 8 Ag at 3.29 Å, 6 Ca at 3.79 Å
Ca ×4 at 0.0000 0.0000 0.0000; neighbours 8 Ag at 3.29 Å, 6 Sr at 3.79 Å
Ag ×8 at 0.2500 0.2500 0.2500; neighbours 4 Ca at 3.29 Å, 4 Sr at 3.29 Å
Volume 109.3 Å³ per formula unit, formation energy -0.190 eV/atom
Same arrangement of atoms: MgEuCd2, HoScZn2, LaEuHg2, NaPrHg2